## Crystal structure (calculated, from a machine-learned potential, ±0.03 eV per atom)

Sr4CaTb2Ru2O12
Space group P1 (No. 1), 21 atoms in the conventional cell
Cell: a = 5.986 Å, b = 6.177 Å, c = 8.074 Å, α = 87.80 °, β = 87.66 °, γ = 86.63 °
Sr ×1 at 0.5295 0.9843 0.7563
Sr ×1 at 0.9718 0.5614 0.7430
Sr ×1 at 0.8514 0.3848 0.2084
Sr ×1 at 0.5786 0.9389 0.2491
Ca ×1 at 0.1383 0.6960 0.2951
Tb ×1 at 0.4352 0.4692 0.9818
Tb ×1 at 0.0499 0.0863 0.5213
Ru ×1 at 0.0027 0.9975 0.9979
Ru ×1 at 0.5206 0.5230 0.5023
O ×1 at 0.1499 0.2778 0.9499
O ×1 at 0.7039 0.2351 0.4959
O ×1 at 0.8543 0.7322 0.0570
O ×1 at 0.3329 0.8226 0.5007
O ×1 at 0.6903 0.1810 0.0024
O ×1 at 0.2380 0.3727 0.5425
O ×1 at 0.2949 0.8156 0.0069
O ×1 at 0.7972 0.6744 0.4443
O ×1 at 0.5679 0.5675 0.7412
O ×1 at 0.9551 0.9509 0.7601
O ×1 at 0.4651 0.5005 0.2526
O ×1 at 0.0390 0.0408 0.2490
Volume 297.6 Å³ per formula unit, formation energy -54.56 eV per formula unit

* * *

## Crystal structures (±0.7 kcal/mol per atom)

Sr4CaY2Ru2O12
Space group P1 (No. 1), 21 atoms in the conventional cell
Cell: a = 5.752 Å, b = 6.055 Å, c = 8.383 Å, α = 85.77 °, β = 89.12 °, γ = 89.03 °
Sr ×1; neighbours 7 O at 2.30–3.02 Å
Sr ×1; neighbours 9 O at 2.49–3.32 Å
Sr ×1; neighbours 9 O at 2.53–3.23 Å
Sr ×1; neighbours 10 O at 2.45–3.32 Å
Ca ×1; neighbours 7 O at 2.21–3.08 Å
Y ×1; neighbours 6 O at 2.18–2.43 Å
Y ×1; neighbours 6 O at 2.13–2.53 Å
Ru ×1; neighbours 6 O at 1.93–2.14 Å
Ru ×1; neighbours 6 O at 1.94–2.09 Å
O ×1; neighbours 1 Ru at 2.02 Å, 1 Y at 2.13 Å, 3 Sr at 2.49–3.27 Å
O ×1; neighbours 1 Ru at 1.93 Å, 1 Y at 2.19 Å, 3 Sr at 2.53–3.23 Å
O ×1; neighbours 1 Ru at 2.09 Å, 1 Ca at 2.44 Å, 2 Sr at 2.52 Å, 1 Y at 2.53 Å
O ×1; neighbours 1 Ru at 2.14 Å, 1 Ca at 2.22 Å, 3 Sr at 2.32–3.32 Å, 1 Y at 2.43 Å
O ×1; neighbours 1 Ru at 2.01 Å, 1 Ca at 2.25 Å, 1 Y at 2.32 Å, 3 Sr at 2.49–3.32 Å
O ×1; neighbours 1 Ru at 2.06 Å, 1 Y at 2.24 Å, 3 Sr at 2.37–2.85 Å
O ×1; neighbours 1 Ru at 1.94 Å, 1 Y at 2.19 Å, 2 Sr at 2.63–2.72 Å, 1 Ca at 3.08 Å
O ×1; neighbours 1 Ru at 2.00 Å, 1 Y at 2.22 Å, 4 Sr at 2.60–3.01 Å
O ×1; neighbours 1 Ru at 2.07 Å, 1 Y at 2.28 Å, 4 Sr at 2.30–3.14 Å
O ×1; neighbours 1 Ru at 2.09 Å, 1 Ca at 2.21 Å, 1 Y at 2.31 Å, 3 Sr at 2.45–3.30 Å
O ×1; neighbours 1 Ru at 2.02 Å, 1 Y at 2.23 Å, 3 Sr at 2.47–3.17 Å, 1 Ca at 2.70 Å
O ×1; neighbours 1 Ru at 2.05 Å, 1 Y at 2.18 Å, 1 Ca at 2.31 Å, 2 Sr at 2.96–3.02 Å
Volume 291.1 Å³ per formula unit, formation energy -1269 kcal/mol

SrCaYRuO6
Space group Pc (No. 7), 20 atoms in the conventional cell
Cell: a = 5.634 Å, b = 5.770 Å, c = 9.769 Å, β = 124.71 °
Sr ×2; neighbours 10 O at 2.46–3.32 Å
Ca ×2; neighbours 8 O at 2.38–2.86 Å
Y ×2; neighbours 6 O at 2.21–2.23 Å
Ru ×2; neighbours 6 O at 1.94–1.96 Å
O ×2; neighbours 1 Ru at 1.95 Å, 1 Y at 2.21 Å, 1 Sr at 2.47 Å, 2 Ca at 2.60–2.86 Å
O ×2; neighbours 1 Ru at 1.96 Å, 1 Y at 2.23 Å, 1 Ca at 2.42 Å, 2 Sr at 2.73–2.84 Å
O ×2; neighbours 1 Ru at 1.95 Å, 1 Y at 2.21 Å, 1 Ca at 2.40 Å, 2 Sr at 2.74–2.86 Å
O ×2; neighbours 1 Ru at 1.94 Å, 1 Y at 2.21 Å, 1 Sr at 2.49 Å, 2 Ca at 2.62–2.86 Å
O ×2; neighbours 1 Ru at 1.96 Å, 1 Y at 2.22 Å, 1 Ca at 2.38 Å, 2 Sr at 2.59–3.32 Å
O ×2; neighbours 1 Ru at 1.94 Å, 1 Y at 2.21 Å, 1 Ca at 2.43 Å, 2 Sr at 2.46–3.24 Å
Volume 130.5 Å³ per formula unit, formation energy -623 kcal/mol

Sr4CaY2Ru2O12
Space group P1 (No. 1), 21 atoms in the conventional cell
Cell: a = 5.896 Å, b = 6.055 Å, c = 8.239 Å, α = 87.53 °, β = 87.06 °, γ = 87.40 °
Sr ×1; neighbours 10 O at 2.52–3.37 Å
Sr ×1; neighbours 8 O at 2.52–3.11 Å
Sr ×1; neighbours 7 O at 2.31–2.82 Å
Sr ×1; neighbours 9 O at 2.49–3.24 Å
Ca ×1; neighbours 6 O at 2.19–3.07 Å
Y ×1; neighbours 6 O at 2.14–2.51 Å
Y ×1; neighbours 6 O at 2.12–2.92 Å
Ru ×1; neighbours 6 O at 1.94–2.16 Å
Ru ×1; neighbours 6 O at 1.93–2.11 Å
O ×1; neighbours 1 Ru at 2.11 Å, 1 Ca at 2.23 Å, 1 Y at 2.29 Å, 3 Sr at 2.42–3.24 Å
O ×1; neighbours 1 Ru at 2.07 Å, 1 Ca at 2.19 Å, 1 Y at 2.22 Å, 2 Sr at 2.50–2.64 Å
O ×1; neighbours 1 Ru at 1.97 Å, 1 Y at 2.12 Å, 2 Sr at 2.52 Å
O ×1; neighbours 1 Ru at 1.96 Å, 1 Y at 2.14 Å, 3 Sr at 2.53–3.35 Å
O ×1; neighbours 1 Ru at 2.08 Å, 1 Y at 2.22 Å, 3 Sr at 2.60–2.89 Å
O ×1; neighbours 1 Ru at 2.16 Å, 1 Ca at 2.19 Å, 1 Y at 2.28 Å, 3 Sr at 2.67–3.11 Å
O ×1; neighbours 1 Ru at 2.05 Å, 4 Sr at 2.45–3.37 Å, 1 Y at 2.51 Å
O ×1; neighbours 1 Ru at 1.99 Å, 1 Y at 2.19 Å, 3 Sr at 2.62–2.77 Å
O ×1; neighbours 1 Ru at 1.94 Å, 1 Ca at 2.24 Å, 3 Sr at 2.59–2.82 Å, 1 Y at 2.92 Å
O ×1; neighbours 1 Ru at 2.03 Å, 1 Y at 2.31 Å, 3 Sr at 2.31–2.64 Å
O ×1; neighbours 1 Ru at 2.02 Å, 1 Y at 2.14 Å, 1 Ca at 2.47 Å, 2 Sr at 2.59–3.15 Å
O ×1; neighbours 1 Ru at 1.93 Å, 1 Y at 2.18 Å, 3 Sr at 2.64–3.21 Å, 1 Ca at 3.07 Å
Volume 293.2 Å³ per formula unit, formation energy -1268 kcal/mol

CaSO6
Space group P-1 (No. 2), 16 atoms in the conventional cell
Cell: a = 5.959 Å, b = 5.978 Å, c = 8.037 Å, α = 69.67 °, β = 77.75 °, γ = 79.88 °
Ca ×2; neighbours 8 O at 2.34–3.02 Å
S ×2; neighbours 4 O at 1.45–1.49 Å
O ×2; neighbours 1 S at 1.48 Å, 2 Ca at 2.34–2.43 Å
O ×2; neighbours 1 S at 1.49 Å, 2 Ca at 2.44–2.48 Å
O ×2; neighbours 1 S at 1.48 Å, 2 Ca at 2.43–2.52 Å
O ×2; neighbours 1 S at 1.45 Å, 1 Ca at 2.37 Å
O ×2; neighbours 1 O at 1.20 Å, 1 Ca at 3.02 Å
O ×2; neighbours 1 O at 1.21 Å
Volume 130.4 Å³ per formula unit, formation energy -329 kcal/mol

CaSO4
Space group P2_1/c (No. 14), 24 atoms in the conventional cell
Cell: a = 6.340 Å, b = 6.857 Å, c = 8.046 Å, β = 126.64 °
Ca ×4; neighbours 9 O at 2.41–2.82 Å
S ×4; neighbours 4 O at 1.46–1.49 Å
O ×4; neighbours 1 S at 1.46 Å, 2 Ca at 2.42–2.49 Å
O ×4; neighbours 1 S at 1.47 Å, 2 Ca at 2.41–2.52 Å
O ×4; neighbours 1 S at 1.47 Å, 2 Ca at 2.45–2.48 Å
O ×4; neighbours 1 S at 1.49 Å, 3 Ca at 2.48–2.82 Å
Volume 70.2 Å³ per formula unit, formation energy -346 kcal/mol

Ca2S2O7
Space group P2_1/c (No. 14), 44 atoms in the conventional cell
Cell: a = 5.261 Å, b = 9.609 Å, c = 12.081 Å, β = 111.09 °
Ca ×4; neighbours 8 O at 2.33–3.08 Å
Ca ×4; neighbours 8 O at 2.28–3.08 Å
S ×4; neighbours 3 O at 1.52–1.54 Å
S ×4; neighbours 4 O at 1.47–1.49 Å
O ×4; neighbours 1 S at 1.54 Å, 3 Ca at 2.30–3.08 Å
O ×4; neighbours 1 S at 1.49 Å, 3 Ca at 2.41–3.08 Å
O ×4; neighbours 1 S at 1.52 Å, 2 Ca at 2.33–2.35 Å
O ×4; neighbours 1 S at 1.47 Å, 2 Ca at 2.45 Å
O ×4; neighbours 1 S at 1.52 Å, 2 Ca at 2.28–2.34 Å
O ×4; neighbours 1 S at 1.48 Å, 2 Ca at 2.39–2.44 Å
O ×4; neighbours 1 S at 1.47 Å, 2 Ca at 2.49–2.75 Å
Volume 142.5 Å³ per formula unit, formation energy -612 kcal/mol